## Mixtures of solids and their lowest-energy products at 0 K (computed)

4 Al2Se3 + 3 Cd ⟶ 2 Al + 3 CdAl2Se4   -2 ± 20 kcal/mol
CeF3 + BeF2: no products of lower energy found
CCl3 + GdCl3: no products of lower energy found
MgTe + 2 Li ⟶ Mg + Li2Te   -34 ± 4 kcal/mol


7 HfTe2 + 7 Zr = Hf2Te3 + Hf5Te4 + 7 ZrTe   -151 ± 20 kcal/mol
Ir2S3 + 6 Rb = 2 Ir + 3 Rb2S   -199 ± 9 kcal/mol
Pr2O3 + 2 Tb = 2 Pr + Tb2O3   -15 ± 3 kcal/mol
2 YbBr3 + Sn = SnBr2 + 2 YbBr2   -8 ± 4 kcal/mol
MoTe2 + Y2Te3: no products of lower energy found
HfF4 + IrF3: no products of lower energy found